Crystal structure (calculated, machine-learned potential, ±0.7 kcal/mol per atom)

### Ca3SiBr2
Space group Immm (No. 71), 12 atoms in the conventional cell
Cell: a = 4.377 Å, b = 5.849 Å, c = 13.471 Å
Ca ×4 at 0.5000 0.5000 0.3616; neighbours 2 Si at 2.87 Å, 4 Br at 2.99–3.24 Å
Ca ×2 at 0.5000 0.5000 0.0000; neighbours 2 Si at 2.92 Å, 4 Br at 3.31 Å
Si ×2 at 0.5000 0.0000 0.0000; neighbours 6 Ca at 2.87–2.92 Å
Br ×4 at 0.5000 0.0000 0.3159; neighbours 6 Ca at 2.99–3.31 Å
Volume 172.4 Å³ per formula unit, formation energy -188 kcal/mol

---

BaSrLaBiO6
Space group F-43m (No. 216), 40 atoms in the conventional cell
Cell: a = 8.744 Å
Ba ×4; neighbours 12 O at 3.09 Å
Sr ×4; neighbours 12 O at 3.09 Å
La ×4; neighbours 6 O at 2.31 Å
Bi ×4; neighbours 6 O at 2.06 Å
O ×24; neighbours 1 Bi at 2.06 Å, 1 La at 2.31 Å, 2 Ba at 3.09 Å, 2 Sr at 3.09 Å
Volume 167.1 Å³ per formula unit, formation energy -586 kcal/mol